## Crystal structure (calculated, ±0.03 eV per atom)

MgTm2W2Cl2O8
Space group P1 (No. 1), 15 atoms in the conventional cell
Cell: a = 6.045 Å, b = 6.563 Å, c = 6.968 Å, α = 74.66 °, β = 67.09 °, γ = 78.64 °
Tm ×1 at 0.6591 0.2164 0.8182; neighbours 5 O at 2.14–2.37 Å, 1 Cl at 2.61 Å
Tm ×1 at 0.3189 0.8054 0.1975; neighbours 5 O at 2.16–2.33 Å, 2 Cl at 2.66–3.30 Å
Mg ×1 at 0.7740 0.4138 0.3454; neighbours 4 O at 2.02–2.25 Å, 2 Cl at 2.38–2.73 Å
W ×1 at 0.6614 0.8259 0.5921; neighbours 5 O at 1.75–2.12 Å
W ×1 at 0.3432 0.2089 0.3921; neighbours 5 O at 1.77–2.02 Å
Cl ×1 at 0.0388 0.6496 0.0678; neighbours 1 Mg at 2.38 Å, 1 Tm at 2.66 Å
Cl ×1 at 0.9356 0.1780 0.0380; neighbours 2 Tm at 2.61–3.30 Å, 1 Mg at 2.73 Å
O ×1 at 0.6334 0.5337 0.6266; neighbours 1 W at 1.90 Å, 1 Mg at 2.11 Å, 1 Tm at 2.17 Å
O ×1 at 0.4704 0.4808 0.2748; neighbours 1 W at 1.93 Å, 1 Mg at 2.02 Å, 1 Tm at 2.16 Å
O ×1 at 0.5804 0.1615 0.5400; neighbours 2 W at 2.00–2.12 Å, 1 Mg at 2.07 Å, 1 Tm at 2.30 Å
O ×1 at 0.4396 0.8923 0.4368; neighbours 2 W at 1.95–2.02 Å, 1 Tm at 2.29 Å
O ×1 at 0.0263 0.2563 0.5218; neighbours 1 W at 1.77 Å, 1 Mg at 2.25 Å, 1 Tm at 2.37 Å
O ×1 at 0.9760 0.8225 0.4731; neighbours 1 W at 1.75 Å, 1 Tm at 2.22 Å
O ×1 at 0.5760 0.8751 0.8702; neighbours 1 W at 1.90 Å, 2 Tm at 2.19–2.30 Å
O ×1 at 0.3795 0.1612 0.1256; neighbours 1 W at 1.89 Å, 2 Tm at 2.14–2.33 Å
Volume 244.2 Å³ per formula unit, formation energy -39.60 eV per formula unit